Relaxed crystal structures (computed, ±0.05 eV/atom)

CrH12Cl3O6
Space group R-3c (No. 167), 132 atoms in the conventional cell
Cell: a = 12.096 Å, c = 11.338 Å
Cr ×6 at 0.6667 0.3333 0.3333; neighbours 6 O at 1.96 Å
H ×36 at 0.5549 0.4097 0.1837; neighbours 1 O at 0.98 Å
H ×36 at 0.6702 0.5372 0.2401; neighbours 1 O at 0.98 Å
Cl ×18 at 0.6065 0.9398 0.4167
O ×36 at 0.6331 0.4444 0.2316; neighbours 2 H at 0.98 Å, 1 Cr at 1.96 Å
Volume 239.5 Å³ per formula unit, formation energy -1.199 eV/atom

ZnLa6Si2S14
Space group P3 (No. 143), 23 atoms in the conventional cell
Cell: a = 10.292 Å, c = 5.709 Å
La ×3 at 0.6436 0.8777 0.2485; neighbours 8 S at 2.84–3.13 Å
La ×3 at 0.3573 0.1238 0.7547; neighbours 8 S at 2.86–3.08 Å
Zn ×1 at 0.0000 0.0000 0.5001; neighbours 6 S at 2.57–2.63 Å
Si ×1 at 0.3333 0.6667 0.8312; neighbours 4 S at 2.09–2.13 Å
Si ×1 at 0.6667 0.3333 0.3395; neighbours 4 S at 2.09–2.13 Å
S ×1 at 0.3333 0.6667 0.4657; neighbours 1 Si at 2.09 Å, 3 La at 3.08 Å
S ×1 at 0.6667 0.3333 0.9732; neighbours 1 Si at 2.09 Å, 3 La at 3.08 Å
S ×3 at 0.7562 0.9159 0.7301; neighbours 1 Zn at 2.57 Å, 4 La at 2.86–3.13 Å
S ×3 at 0.2442 0.0820 0.2524; neighbours 1 Zn at 2.63 Å, 4 La at 2.84–3.04 Å
S ×3 at 0.4757 0.5910 0.9718; neighbours 1 Si at 2.13 Å, 3 La at 2.92–3.03 Å
S ×3 at 0.5246 0.4099 0.4778; neighbours 1 Si at 2.13 Å, 3 La at 2.91–3.05 Å
Volume 523.7 Å³ per formula unit, formation energy -1.978 eV/atom
Same arrangement of atoms: CdPr6Ge2S14, MgDy6Ge2S14, Y6MnSi2S14, CdSm6Si2S14

Li2CrC2O6
Space group Fdd2 (No. 43), 88 atoms in the conventional cell
Cell: a = 11.326 Å, b = 16.183 Å, c = 5.358 Å
Li ×16 at 0.7790 0.9117 0.9114; neighbours 4 O at 1.89–2.11 Å
Cr ×8 at 0.5000 0.5000 0.1454; neighbours 6 O at 2.03–2.37 Å
C ×16 at 0.7109 0.9005 0.4366; neighbours 3 O at 1.25–1.31 Å
O ×16 at 0.6893 0.9753 0.4718; neighbours 1 C at 1.25 Å, 1 Li at 1.89 Å, 1 Cr at 2.37 Å
O ×16 at 0.9825 0.8997 0.3702; neighbours 1 C at 1.30 Å, 1 Li at 1.92 Å, 1 Cr at 2.03 Å
O ×16 at 0.7096 0.8651 0.2176; neighbours 1 C at 1.31 Å, 2 Li at 1.97–2.11 Å, 1 Cr at 2.14 Å
Volume 122.7 Å³ per formula unit, formation energy -1.868 eV/atom

Nd5Ir2
Space group C2/c (No. 15), 28 atoms in the conventional cell
Cell: a = 16.257 Å, b = 6.542 Å, c = 7.295 Å, β = 96.59 °
Nd ×8 at 0.0920 0.8849 0.4192; neighbours 4 Ir at 2.80–4.05 Å, 12 Nd at 3.54–4.21 Å
Nd ×8 at 0.2187 0.4263 0.3150; neighbours 3 Ir at 2.88–3.13 Å, 11 Nd at 3.53–4.21 Å
Nd ×4 at 0.0000 0.4216 0.2500; neighbours 4 Ir at 2.95–2.98 Å, 10 Nd at 3.53–3.96 Å
Ir ×8 at 0.1109 0.7083 0.0774; neighbours 9 Nd at 2.80–4.05 Å
Volume 192.7 Å³ per formula unit, formation energy -0.524 eV/atom